## Crystal structure (computed, ±1.2 kcal/mol per atom)

Mn3SnH
Space group Pm-3m (No. 221), 5 atoms in the conventional cell
Cell: a = 3.917 Å
Mn ×3 at 0.5000 0.0000 0.0000; neighbours 2 H at 1.96 Å, 4 Sn at 2.77 Å, 8 Mn at 2.77 Å
Sn ×1 at 0.5000 0.5000 0.5000; neighbours 12 Mn at 2.77 Å
H ×1 at 0.0000 0.0000 0.0000; neighbours 6 Mn at 1.96 Å
Volume 60.1 Å³ per formula unit, formation energy -9 kcal/mol
Same arrangement of atoms: Mn3AuN, Dy3AlN, Cu3RhN, Lu3GaC